Crystal structure (calculated, from a machine-learned potential, ±3 kJ/mol per atom)

Fe2O3F
Space group C2 (No. 5), 36 atoms in the conventional cell
Cell: a = 8.541 Å, b = 6.657 Å, c = 6.885 Å, β = 111.00 °
Fe ×4 at 0.1664 0.5026 0.1714; neighbours 4 O at 1.83–1.88 Å, 2 F at 2.02–2.06 Å
Fe ×4 at 0.1689 0.4748 0.6713; neighbours 5 O at 1.93–1.97 Å, 1 F at 2.13 Å
Fe ×2 at 0.0000 0.0163 0.5000; neighbours 4 O at 1.91–1.93 Å, 2 F at 2.05 Å
Fe ×2 at 0.0000 0.0308 0.0000; neighbours 5 O at 1.83–1.99 Å, 1 F at 2.14 Å
O ×4 at 0.4055 0.5081 0.7165; neighbours 3 Fe at 1.83–1.94 Å
O ×4 at 0.7267 0.5048 0.0243; neighbours 3 Fe at 1.88–1.97 Å
O ×4 at 0.0675 0.4886 0.3670; neighbours 3 Fe at 1.83–1.96 Å
O ×4 at 0.8219 0.1844 0.3303; neighbours 3 Fe at 1.84–1.93 Å
O ×2 at 0.0000 0.3299 0.0000; neighbours 3 Fe at 1.88–1.99 Å
F ×4 at 0.1606 0.7939 0.6584; neighbours 3 Fe at 2.05–2.13 Å
F ×2 at 0.0000 0.7088 0.0000; neighbours 3 Fe at 2.02–2.14 Å
Volume 60.9 Å³ per formula unit, formation energy -957 kJ/mol

---

Crystal structures (±0.03 eV/atom)

Fe2O3F
Space group Cmcm (No. 63), 48 atoms in the conventional cell
Cell: a = 6.347 Å, b = 6.763 Å, c = 11.502 Å
Fe ×4 at 0.0000 0.0000 0.5000
Fe ×4 at 0.5000 0.5195 0.7500
Fe ×8 at 0.5000 0.0279 0.1247
O ×8 at 0.5000 0.3114 0.1220
O ×8 at 0.3117 0.9907 0.7500
O ×8 at 0.3116 0.0000 0.0000
F ×8 at 0.5000 0.3017 0.6276
Volume 61.7 Å³ per formula unit, formation energy -1.654 eV/atom

---

FeOF
Space group Pm (No. 6), 24 atoms in the conventional cell
Cell: a = 9.209 Å, b = 3.034 Å, c = 9.242 Å, β = 90.00 °
Fe ×1 at 0.9817 0.5000 0.9955
Fe ×1 at 0.9862 0.5000 0.4895
Fe ×1 at 0.7710 0.0000 0.2465
Fe ×1 at 0.7762 0.0000 0.7411
Fe ×1 at 0.4821 0.5000 0.4942
Fe ×1 at 0.4860 0.5000 0.9899
Fe ×1 at 0.2397 0.0000 0.2769
Fe ×1 at 0.2692 0.0000 0.7442
O ×1 at 0.8974 0.0000 0.4036
O ×1 at 0.9038 0.0000 0.9016
O ×1 at 0.8478 0.5000 0.1502
O ×1 at 0.8516 0.5000 0.6503
O ×1 at 0.4057 0.0000 0.3985
O ×1 at 0.4003 0.0000 0.9062
O ×1 at 0.3513 0.5000 0.6531
O ×1 at 0.1480 0.5000 0.3541
F ×1 at 0.6498 0.5000 0.3473
F ×1 at 0.6509 0.5000 0.8500
F ×1 at 0.5944 0.0000 0.1013
F ×1 at 0.6015 0.0000 0.5993
F ×1 at 0.3470 0.5000 0.1539
F ×1 at 0.1533 0.5000 0.8507
F ×1 at 0.1058 0.0000 0.0964
F ×1 at 0.0994 0.0000 0.6059
Volume 32.3 Å³ per formula unit, formation energy -2.097 eV/atom

---

Fe10O9F11
Space group P1 (No. 1), 30 atoms in the conventional cell
Cell: a = 4.617 Å, b = 4.625 Å, c = 15.259 Å, α = 89.78 °, β = 89.98 °, γ = 88.90 °
Fe ×1 at 0.0019 0.0159 0.0059
Fe ×1 at 0.0412 0.9774 0.7933
Fe ×1 at 0.9902 0.0575 0.5984
Fe ×1 at 0.0577 1.0000 0.4022
Fe ×1 at 0.0251 0.0301 0.2023
Fe ×1 at 0.4921 0.5204 0.9042
Fe ×1 at 0.4828 0.4867 0.5013
Fe ×1 at 0.4797 0.4734 0.7011
Fe ×1 at 0.4822 0.4962 0.3041
Fe ×1 at 0.4773 0.4794 0.0869
O ×1 at 0.1900 0.1923 0.7008
O ×1 at 0.1964 0.2009 0.5024
O ×1 at 0.1964 0.1904 0.2990
O ×1 at 0.1883 0.1959 0.1009
O ×1 at 0.2902 0.7059 0.9968
O ×1 at 0.3175 0.6828 0.8006
O ×1 at 0.3160 0.6950 0.4073
O ×1 at 0.6959 0.2999 0.9947
O ×1 at 0.6825 0.3217 0.6026
F ×1 at 0.1971 0.1931 0.8971
F ×1 at 0.2828 0.7074 0.6036
F ×1 at 0.2978 0.6944 0.1929
F ×1 at 0.7074 0.2861 0.8023
F ×1 at 0.7111 0.2828 0.4053
F ×1 at 0.6898 0.3035 0.1940
F ×1 at 0.8131 0.8081 0.8964
F ×1 at 0.8026 0.8048 0.5035
F ×1 at 0.7956 0.7996 0.7010
F ×1 at 0.7918 0.7999 0.1029
F ×1 at 0.8073 0.7984 0.2960
Volume 325.8 Å³ per formula unit, formation energy -2.113 eV/atom

---

FeOF
Space group Pm (No. 6), 36 atoms in the conventional cell
Cell: a = 9.215 Å, b = 3.033 Å, c = 13.888 Å, β = 90.07 °
Fe ×1 at 0.9867 0.5000 1.0000
Fe ×1 at 0.9751 0.5000 0.6768
Fe ×1 at 0.9966 0.5000 0.3260
Fe ×1 at 0.7642 0.0000 0.8402
Fe ×1 at 0.7834 0.0000 0.4994
Fe ×1 at 0.7796 0.0000 0.1654
Fe ×1 at 0.4868 0.5000 0.6696
Fe ×1 at 0.4754 0.5000 0.0104
Fe ×1 at 0.4969 0.5000 0.3262
Fe ×1 at 0.2389 0.0000 0.8122
Fe ×1 at 0.2590 0.0000 0.5126
Fe ×1 at 0.2532 0.0000 0.1784
O ×1 at 0.8892 0.0000 0.7339
O ×1 at 0.9091 0.0000 0.3966
O ×1 at 0.9088 0.0000 0.0628
O ×1 at 0.8451 0.5000 0.9015
O ×1 at 0.8427 0.5000 0.2307
O ×1 at 0.8506 0.5000 0.5658
O ×1 at 0.4043 0.0000 0.7313
O ×1 at 0.3945 0.0000 0.0675
O ×1 at 0.3524 0.5000 0.5637
O ×1 at 0.3569 0.5000 0.2357
O ×1 at 0.1444 0.5000 0.7621
O ×1 at 0.1023 0.0000 0.2661
F ×1 at 0.6453 0.5000 0.7717
F ×1 at 0.6459 0.5000 0.4304
F ×1 at 0.6489 0.5000 0.0992
F ×1 at 0.5889 0.0000 0.9351
F ×1 at 0.6021 0.0000 0.6003
F ×1 at 0.6022 0.0000 0.2674
F ×1 at 0.4076 0.0000 0.4000
F ×1 at 0.3438 0.5000 0.8963
F ×1 at 0.1546 0.5000 0.0975
F ×1 at 0.1640 0.5000 0.4356
F ×1 at 0.1060 0.0000 0.9326
F ×1 at 0.0947 0.0000 0.5991
Volume 32.3 Å³ per formula unit, formation energy -2.074 eV/atom

---

FeOF
Space group Pm (No. 6), 36 atoms in the conventional cell
Cell: a = 9.233 Å, b = 3.030 Å, c = 13.847 Å, β = 90.03 °
Fe ×1 at 0.9938 0.0000 0.9973
Fe ×1 at 0.9829 0.0000 0.6696
Fe ×1 at 0.9958 0.0000 0.3309
Fe ×1 at 0.7711 0.5000 0.8374
Fe ×1 at 0.7506 0.5000 0.5175
Fe ×1 at 0.7416 0.5000 0.1423
Fe ×1 at 0.5008 0.0000 0.6593
Fe ×1 at 0.4873 0.0000 0.0011
Fe ×1 at 0.4842 0.0000 0.3357
Fe ×1 at 0.2504 0.5000 0.8517
Fe ×1 at 0.2739 0.5000 0.5058
Fe ×1 at 0.2774 0.5000 0.1653
O ×1 at 0.9003 0.5000 0.7296
O ×1 at 0.9075 0.5000 0.0694
O ×1 at 0.8444 0.0000 0.8992
O ×1 at 0.8545 0.0000 0.5604
O ×1 at 0.6456 0.0000 0.0955
O ×1 at 0.5954 0.5000 0.6031
O ×1 at 0.3989 0.5000 0.0607
O ×1 at 0.4042 0.5000 0.4011
O ×1 at 0.3535 0.0000 0.8949
O ×1 at 0.3435 0.0000 0.5699
O ×1 at 0.3497 0.0000 0.2339
O ×1 at 0.0978 0.5000 0.9377
F ×1 at 0.8981 0.5000 0.3960
F ×1 at 0.8455 0.0000 0.2357
F ×1 at 0.6459 0.0000 0.7685
F ×1 at 0.6580 0.0000 0.4312
F ×1 at 0.5979 0.5000 0.9280
F ×1 at 0.6053 0.5000 0.2693
F ×1 at 0.3993 0.5000 0.7330
F ×1 at 0.1538 0.0000 0.7621
F ×1 at 0.1515 0.0000 0.1101
F ×1 at 0.1445 0.0000 0.4320
F ×1 at 0.0987 0.5000 0.5965
F ×1 at 0.0961 0.5000 0.2682
Volume 32.3 Å³ per formula unit, formation energy -2.069 eV/atom

---

Fe4O5F3
Space group P1 (No. 1), 24 atoms in the conventional cell
Cell: a = 4.591 Å, b = 5.920 Å, c = 9.257 Å, α = 90.16 °, β = 91.74 °, γ = 90.20 °
Fe ×1 at 0.0376 0.9983 0.0097
Fe ×1 at 0.9985 0.5034 0.9920
Fe ×1 at 0.9798 0.9959 0.5171
Fe ×1 at 0.9417 0.5033 0.5015
Fe ×1 at 0.4897 0.7498 0.7548
Fe ×1 at 0.5204 0.2489 0.7375
Fe ×1 at 0.4936 0.7497 0.2532
Fe ×1 at 0.5383 0.2500 0.2339
O ×1 at 0.7857 0.7478 0.6037
O ×1 at 0.7900 0.2500 0.5938
O ×1 at 0.8295 0.2499 0.0902
O ×1 at 0.6935 0.4978 0.8447
O ×1 at 0.6971 0.9833 0.3440
O ×1 at 0.6889 0.5122 0.3390
O ×1 at 0.3007 0.0006 0.6588
O ×1 at 0.3151 0.9900 0.1598
O ×1 at 0.3075 0.5159 0.1534
O ×1 at 0.1982 0.7516 0.9027
F ×1 at 0.7982 0.7550 0.0927
F ×1 at 0.7139 0.0044 0.8541
F ×1 at 0.2821 0.4956 0.6478
F ×1 at 0.1863 0.2530 0.4050
F ×1 at 0.2203 0.2485 0.8981
F ×1 at 0.1936 0.7451 0.4124
Volume 125.8 Å³ per formula unit, formation energy -1.848 eV/atom